## Crystal structures (calculated, ±5 kJ/mol per atom)

### BaPrEuNbO6
Space group P4_2 (No. 77), 40 atoms in the conventional cell
Cell: a = 8.446 Å, c = 8.481 Å
Ba ×2 at 0.5000 0.5000 0.9832; neighbours 12 O at 2.74–3.63 Å
Ba ×2 at 0.0000 0.0000 0.5188; neighbours 12 O at 2.64–3.60 Å
Pr ×4 at 0.2558 0.2439 0.7453; neighbours 6 O at 2.28–2.41 Å
Eu ×2 at 0.5000 0.0000 0.4485; neighbours 8 O at 2.50–3.07 Å
Eu ×2 at 0.0000 0.5000 0.5036; neighbours 8 O at 2.48–3.11 Å
Nb ×4 at 0.7519 0.7473 0.2484; neighbours 6 O at 1.96–2.05 Å
O ×4 at 0.5233 0.2191 0.8069; neighbours 1 Nb at 1.97 Å, 1 Pr at 2.33 Å, 1 Eu at 2.50 Å, 2 Ba at 2.81–3.63 Å
O ×4 at 0.4822 0.2852 0.2241; neighbours 1 Nb at 2.01 Å, 1 Pr at 2.33 Å, 2 Ba at 2.74–2.85 Å, 2 Eu at 3.05–3.07 Å
O ×4 at 0.2120 0.2893 0.0225; neighbours 1 Nb at 1.96 Å, 1 Pr at 2.41 Å, 1 Eu at 2.60 Å, 2 Ba at 3.03 Å
O ×4 at 0.2064 0.7104 0.9810; neighbours 1 Nb at 2.04 Å, 1 Pr at 2.28 Å, 1 Eu at 2.50 Å, 2 Ba at 3.02–3.05 Å
O ×4 at 0.9826 0.2919 0.7098; neighbours 1 Nb at 2.05 Å, 1 Pr at 2.36 Å, 2 Eu at 2.48–2.68 Å, 2 Ba at 2.95–3.60 Å
O ×4 at 0.0227 0.2053 0.2848; neighbours 1 Nb at 1.97 Å, 1 Pr at 2.32 Å, 2 Ba at 2.64–2.85 Å, 1 Eu at 3.11 Å
Volume 151.2 Å³ per formula unit, formation energy -3212 kJ/mol

---

### Co2IrN10Cl10
Space group P1 (No. 1), 23 atoms in the conventional cell
Cell: a = 6.437 Å, b = 8.716 Å, c = 8.824 Å, α = 98.18 °, β = 91.26 °, γ = 101.00 °
Co ×1 at 0.4539 0.7924 0.9108; neighbours 3 N at 1.81–1.93 Å, 5 Cl at 2.36–2.96 Å
Co ×1 at 0.5256 0.1996 0.1077; neighbours 3 N at 1.79–1.88 Å, 5 Cl at 2.42–2.93 Å
Ir ×1 at 0.9840 0.9843 0.0054; neighbours 6 Cl at 2.34–2.39 Å
N ×1 at 0.2924 0.8285 0.7539; neighbours 1 Cl at 1.67 Å, 1 Co at 1.81 Å
N ×1 at 0.6858 0.1541 0.2574; neighbours 1 Cl at 1.65 Å, 1 Co at 1.79 Å
N ×1 at 0.6636 0.8279 0.4622; neighbours 1 N at 1.10 Å
N ×1 at 0.7482 0.9458 0.5148; neighbours 1 N at 1.10 Å
N ×1 at 0.3848 0.1785 0.5634; neighbours 1 N at 1.10 Å
N ×1 at 0.2797 0.0714 0.5043; neighbours 1 N at 1.10 Å
N ×1 at 0.5836 0.6670 0.7569; neighbours 1 Cl at 1.58 Å, 1 Co at 1.93 Å
N ×1 at 0.3039 0.5912 0.9303; neighbours 1 Cl at 1.59 Å, 1 Co at 1.87 Å
N ×1 at 0.3968 0.3224 0.2564; neighbours 1 Cl at 1.61 Å, 1 Co at 1.88 Å
N ×1 at 0.6687 0.3942 0.0802; neighbours 1 Cl at 1.63 Å, 1 Co at 1.82 Å
Cl ×1 at 0.0327 0.8100 0.7796; neighbours 1 N at 1.67 Å, 1 Ir at 2.39 Å, 1 Co at 2.96 Å
Cl ×1 at 0.9372 0.1571 0.2244; neighbours 1 N at 1.65 Å, 1 Ir at 2.34 Å, 1 Co at 2.93 Å
Cl ×1 at 0.1216 0.6509 0.3532; neighbours 1 Cl at 1.99 Å
Cl ×1 at 0.0172 0.4938 0.4917; neighbours 1 Cl at 1.99 Å
Cl ×1 at 0.7344 0.7840 0.0873; neighbours 1 Ir at 2.34 Å, 1 Co at 2.38 Å
Cl ×1 at 0.2331 0.1863 0.9257; neighbours 1 Ir at 2.34 Å, 1 Co at 2.42 Å
Cl ×1 at 0.6857 0.0559 0.8989; neighbours 1 Ir at 2.35 Å, 2 Co at 2.44–2.51 Å
Cl ×1 at 0.2780 0.9112 0.1142; neighbours 1 Ir at 2.34 Å, 2 Co at 2.36–2.72 Å
Cl ×1 at 0.5535 0.4793 0.2218; neighbours 2 N at 1.61–1.63 Å, 1 Co at 2.47 Å
Cl ×1 at 0.4356 0.5142 0.7997; neighbours 2 N at 1.58 Å, 1 Co at 2.46 Å
Volume 480.4 Å³ per formula unit, formation energy 1310 kJ/mol

---

### Sr5Mg19Ge12
Space group P-62m (No. 189), 36 atoms in the conventional cell
Cell: a = 14.568 Å, c = 4.383 Å
Sr ×3 at 0.1846 0.1846 0.0000; neighbours 6 Ge at 3.40–3.42 Å, 10 Mg at 3.47–3.76 Å, 4 Sr at 4.38–4.66 Å
Sr ×2 at 0.3333 0.6667 0.5000; neighbours 6 Ge at 3.36 Å, 9 Mg at 3.62–3.68 Å, 2 Sr at 4.38 Å
Mg ×3 at 0.5536 0.5536 0.5000; neighbours 5 Ge at 2.77–3.12 Å, 8 Mg at 3.20–3.33 Å
Mg ×3 at 0.7172 0.7172 0.0000; neighbours 4 Ge at 2.70–2.71 Å, 6 Mg at 3.11–3.24 Å, 2 Sr at 3.62 Å
Mg ×6 at 0.1748 0.3750 0.5000; neighbours 4 Ge at 2.73–2.83 Å, 5 Mg at 3.11–3.20 Å, 3 Sr at 3.59–3.68 Å
Mg ×6 at 0.3569 0.4814 0.0000; neighbours 4 Ge at 2.70–2.82 Å, 5 Mg at 3.14–3.33 Å, 3 Sr at 3.62–3.76 Å
Mg ×1 at 0.0000 0.0000 0.5000; neighbours 3 Ge at 2.55 Å, 6 Sr at 3.47 Å
Ge ×3 at 0.8250 0.8250 0.5000; neighbours 5 Mg at 2.55–2.75 Å, 4 Sr at 3.42 Å
Ge ×6 at 0.1679 0.4833 0.0000; neighbours 7 Mg at 2.70–3.12 Å, 2 Sr at 3.36 Å
Ge ×3 at 0.3632 0.3632 0.5000; neighbours 7 Mg at 2.77–2.83 Å, 2 Sr at 3.40 Å
Volume 805.5 Å³ per formula unit, formation energy -1589 kJ/mol

---

### PaSe3
Space group Cmcm (No. 63), 16 atoms in the conventional cell
Cell: a = 5.340 Å, b = 13.708 Å, c = 4.941 Å
Pa ×4 at 0.5000 0.3685 0.7500; neighbours 10 Se at 2.91–3.24 Å
Se ×4 at 0.5000 0.2158 0.2500; neighbours 4 Pa at 2.91–3.24 Å
Se ×8 at 0.2501 0.4351 0.2500; neighbours 2 Se at 2.67 Å, 3 Pa at 2.95–3.00 Å
Volume 90.4 Å³ per formula unit, formation energy -480 kJ/mol

---

### VHO3
Space group P1 (No. 1), 20 atoms in the conventional cell
Cell: a = 3.615 Å, b = 6.049 Å, c = 11.187 Å, α = 85.12 °, β = 87.21 °, γ = 73.12 °
V ×1 at 0.9190 0.1160 0.1380; neighbours 6 O at 1.57–2.44 Å
V ×1 at 0.0786 0.8920 0.8640; neighbours 6 O at 1.57–2.44 Å
V ×1 at 0.2171 0.5312 0.1390; neighbours 6 O at 1.57–2.68 Å
V ×1 at 0.7812 0.4770 0.8627; neighbours 6 O at 1.57–2.69 Å
H ×1 at 0.5409 0.6048 0.4979; neighbours 1 O at 0.97 Å
H ×1 at 0.8403 0.7096 0.4354; neighbours 1 O at 0.96 Å
H ×1 at 0.1638 0.2817 0.5641; neighbours 1 O at 0.96 Å
H ×1 at 0.4988 0.1038 0.5093; neighbours 1 O at 0.97 Å
O ×1 at 0.3837 0.1970 0.1120; neighbours 3 V at 1.88–1.98 Å
O ×1 at 0.6139 0.8110 0.8902; neighbours 3 V at 1.88–1.98 Å
O ×1 at 0.0735 0.8312 0.0822; neighbours 3 V at 1.80–2.44 Å
O ×1 at 0.9241 0.1771 0.9197; neighbours 3 V at 1.80–2.44 Å
O ×1 at 0.7526 0.4679 0.1033; neighbours 4 V at 1.89–2.69 Å
O ×1 at 0.2455 0.5400 0.8987; neighbours 4 V at 1.89–2.68 Å
O ×1 at 0.9210 0.0665 0.2782; neighbours 1 V at 1.57 Å
O ×1 at 0.0759 0.9410 0.7238; neighbours 1 V at 1.57 Å
O ×1 at 0.1907 0.5407 0.2789; neighbours 1 V at 1.57 Å
O ×1 at 0.8078 0.4686 0.7227; neighbours 1 V at 1.57 Å
O ×1 at 0.5880 0.7516 0.4737; neighbours 2 H at 0.96 Å
O ×1 at 0.4209 0.2626 0.5310; neighbours 2 H at 0.96 Å
Volume 58.3 Å³ per formula unit, formation energy -928 kJ/mol

---

### Ag3BO3
Space group R32 (No. 155), 21 atoms in the conventional cell
Cell: a = 10.013 Å, c = 3.243 Å
Ag ×9 at 0.1709 0.3333 0.3333; neighbours 2 O at 2.14 Å
B ×3 at 0.6667 0.3333 0.3333; neighbours 3 O at 1.37 Å
O ×9 at 0.0000 0.1369 0.0000; neighbours 1 B at 1.37 Å, 2 Ag at 2.14 Å
Volume 93.8 Å³ per formula unit, formation energy -663 kJ/mol

---

## Polymorphs of SrPrEuNbO6 (±6 kJ/mol)

A) P-1, 145.3 Å³ per formula unit, energy above the lowest 0.0 kJ/mol
   Sr: 8 O at 2.48–3.00 Å
   Pr: 6 O at 2.33–2.35 Å
   Eu: 8 O at 2.47–3.00 Å
   Nb: 6 O at 1.99–2.01 Å
   O: 1 Nb at 1.99–2.01 Å, 1 Pr at 2.33–2.35 Å, 1 to 2 Eu at 2.47–3.00 Å, 1 to 2 Sr at 2.48–3.00 Å

B) F-43m, 152.6 Å³ per formula unit, energy above the lowest 122.8 kJ/mol
   Sr: 12 O at 3.00 Å
   Pr: 6 O at 2.27 Å
   Eu: 12 O at 3.00 Å
   Nb: 6 O at 1.97 Å
   O: 1 Nb at 1.97 Å, 1 Pr at 2.27 Å, 2 Eu at 3.00 Å, 2 Sr at 3.00 Å